Relaxed crystal structures (computed, ±0.05 eV per atom)

SrAl2B2O7
Space group R32 (No. 155), 36 atoms in the conventional cell
Cell: a = 4.880 Å, c = 24.072 Å
Sr ×3; neighbours 12 O at 2.53–3.31 Å
Al ×6; neighbours 4 O at 1.67–1.77 Å
B ×6; neighbours 3 O at 1.37 Å
O ×18; neighbours 1 B at 1.37 Å, 1 Al at 1.77 Å, 2 Sr at 2.53–3.31 Å
O ×3; neighbours 2 Al at 1.67 Å
Volume 165.5 Å³ per formula unit, formation energy -38.48 eV per formula unit
Same arrangement of atoms: BaAl2B2O7

---

CuPrS2
Space group P2_1/c (No. 14), 16 atoms in the conventional cell
Cell: a = 6.482 Å, b = 7.157 Å, c = 6.797 Å, β = 98.38 °
Pr ×4; neighbours 7 S at 2.82–3.02 Å
Cu ×4; neighbours 4 S at 2.32–2.47 Å
S ×4; neighbours 1 Cu at 2.32 Å, 4 Pr at 2.82–2.87 Å
S ×4; neighbours 3 Cu at 2.34–2.47 Å, 3 Pr at 2.87–3.02 Å
Volume 78.0 Å³ per formula unit, formation energy -6.70 eV per formula unit

---

Cu3PbCrSe4
Space group P-43m (No. 215), 9 atoms in the conventional cell
Cell: a = 5.943 Å
Cr ×1; neighbours 4 Se at 2.35 Å
Cu ×3; neighbours 4 Se at 2.51 Å
Pb ×1; neighbours 4 Se at 2.79 Å
Se ×4; neighbours 1 Cr at 2.35 Å, 3 Cu at 2.51 Å, 1 Pb at 2.79 Å
Volume 209.9 Å³ per formula unit, formation energy -2.23 eV per formula unit
Same arrangement of atoms: RbCu3TiSe4, CaCu3YSe4, SrCu3NiSe4, TlBaCu3Se4

---

HfCu2Cd
Space group Fm-3m (No. 225), 16 atoms in the conventional cell
Cell: a = 6.304 Å
Hf ×4; neighbours 8 Cu at 2.73 Å, 6 Cd at 3.15 Å
Cd ×4; neighbours 8 Cu at 2.73 Å, 6 Hf at 3.15 Å
Cu ×8; neighbours 4 Hf at 2.73 Å, 4 Cd at 2.73 Å, 6 Cu at 3.15 Å
Volume 62.6 Å³ per formula unit, formation energy -0.57 eV per formula unit
Same arrangement of atoms: Sc2AgSn, Sc2PdAu, RuIrAl2, Sc2TcRh